Relaxed crystal structures (computed, ±5 kJ/mol per atom)

### DyCoIn5
Space group P4/mmm (No. 123), 7 atoms in the conventional cell
Cell: a = 4.505 Å, c = 7.381 Å
Dy ×1 at 0.5000 0.5000 0.0000
In ×1 at 0.0000 0.0000 0.0000
In ×4 at 0.0000 0.5000 0.6947
Co ×1 at 0.5000 0.5000 0.5000
Volume 149.8 Å³ per formula unit, formation energy -251 kJ/mol
Same arrangement of atoms: ErRhIn5, DyRhIn5, UPtGa5, TbCoGa5

---

### Mn2SnC9BrO9
Space group P2_1/c (No. 14), 88 atoms in the conventional cell
Cell: a = 8.376 Å, b = 12.198 Å, c = 16.167 Å, β = 100.43 °
Mn ×4 at 0.0640 0.5214 0.0942
Mn ×4 at 0.7588 0.3157 0.5570
Sn ×4 at 0.9686 0.1673 0.5276
C ×4 at 0.2701 0.0067 0.5728
C ×4 at 0.9278 0.3586 0.6420
C ×4 at 0.1311 0.8534 0.6496
C ×4 at 0.3767 0.5750 0.4182
C ×4 at 0.3188 0.7173 0.8709
C ×4 at 0.1460 0.4513 0.8884
C ×4 at 0.3881 0.7603 0.0341
C ×4 at 0.8954 0.5627 0.8114
C ×4 at 0.1612 0.5998 0.5223
Br ×4 at 0.2232 0.2825 0.5222
O ×4 at 0.6304 0.1589 0.6725
O ×4 at 0.8823 0.0506 0.9264
O ×4 at 0.3989 0.0222 0.5618
O ×4 at 0.7291 0.9337 0.6270
O ×4 at 0.4728 0.7709 0.5923
O ×4 at 0.9693 0.6152 0.3057
O ×4 at 0.1745 0.7768 0.6888
O ×4 at 0.1332 0.3896 0.2507
O ×4 at 0.5415 0.0069 0.0985
Volume 406.2 Å³ per formula unit, formation energy -1708 kJ/mol


Relaxed crystal structures (±0.05 eV/atom)

### MgDyIn
Space group P-62m (No. 189), 9 atoms in the conventional cell
Cell: a = 7.482 Å, c = 4.605 Å
Dy ×3 at 0.0000 0.5680 0.0000; neighbours 5 In at 3.20–3.23 Å, 6 Mg at 3.35–3.63 Å, 6 Dy at 3.84–4.61 Å
Mg ×3 at 0.7574 0.7574 0.5000; neighbours 4 In at 2.89–2.93 Å, 2 Mg at 3.14 Å, 6 Dy at 3.35–3.63 Å
In ×2 at 0.6667 0.3333 0.5000; neighbours 3 Mg at 2.89 Å, 6 Dy at 3.20 Å
In ×1 at 0.0000 0.0000 0.0000; neighbours 6 Mg at 2.93 Å, 3 Dy at 3.23 Å
Volume 74.4 Å³ per formula unit, formation energy -0.485 eV/atom

---

### Re2SbO6
Space group C2/c (No. 15), 36 atoms in the conventional cell
Cell: a = 15.999 Å, b = 4.900 Å, c = 5.465 Å, β = 91.88 °
Re ×8 at 0.6808 0.7334 0.8896; neighbours 6 O at 1.91–2.01 Å, 1 Re at 2.49 Å
Sb ×4 at 0.5000 0.8007 0.2500; neighbours 4 O at 2.01–2.19 Å
O ×8 at 0.5688 0.9128 0.9261; neighbours 2 Sb at 2.01–2.19 Å, 1 Re at 2.01 Å
O ×8 at 0.6390 0.4696 0.1111; neighbours 2 Re at 1.91 Å
O ×8 at 0.7157 0.0241 0.6704; neighbours 3 Re at 1.95–2.01 Å
Volume 107.1 Å³ per formula unit, formation energy -1.564 eV/atom